## Relaxed crystal structures (calculated, ±0.03 eV per atom)

Na15Zn4Nb8Si9P9O72
Space group P1 (No. 1), 117 atoms in the conventional cell
Cell: a = 8.836 Å, b = 8.844 Å, c = 21.947 Å, α = 89.69 °, β = 89.55 °, γ = 60.16 °
Na: neighbours 5 to 8 O at 2.22–3.04 Å
Nb: neighbours 6 O at 1.86–2.13 Å
Zn: neighbours 5 to 6 O at 1.92–2.34 Å
Si: neighbours 4 O at 1.56–1.68 Å
P: neighbours 4 O at 1.48–1.59 Å
O: neighbours 0 to 1 P at 1.48–1.59 Å, 0 to 1 Zn at 1.92–2.34 Å, 0 to 3 Na at 2.22–3.04 Å, 0 to 1 Nb at 1.86–2.13 Å, 0 to 1 Si at 1.56–1.68 Å
Volume 1487.6 Å³ per formula unit, formation energy -312.60 eV per formula unit

---

TlInO2
Space group R-3m (No. 166), 12 atoms in the conventional cell
Cell: a = 3.301 Å, c = 19.134 Å
Tl ×3 at 0.0000 0.0000 0.0000
In ×3 at 0.6667 0.3333 0.8333
O ×6 at 0.0000 0.0000 0.7755
Volume 60.2 Å³ per formula unit, formation energy -5.36 eV per formula unit
Same arrangement of atoms: TlLuO2, RbLuO2, TlYO2, RbErO2

---

K2ZnS2O14
Space group P2_1 (No. 4), 38 atoms in the conventional cell
Cell: a = 6.330 Å, b = 11.512 Å, c = 8.364 Å, β = 99.75 °
K ×2 at 0.0505 0.6246 0.7432
K ×2 at 0.5215 0.3223 0.7879
Zn ×2 at 0.7556 0.4801 0.2773
S ×2 at 0.9429 0.3775 0.5367
S ×2 at 0.5962 0.5756 0.0063
O ×2 at 0.1536 0.4105 0.6219
O ×2 at 0.3990 0.6420 0.9711
O ×2 at 0.2950 0.0638 0.1319
O ×2 at 0.1556 0.7850 0.3857
O ×2 at 0.1117 0.3704 0.9846
O ×2 at 0.6039 0.7283 0.5749
O ×2 at 0.7992 0.4845 0.5163
O ×2 at 0.5553 0.4553 0.0695
O ×2 at 0.4305 0.2929 0.3190
O ×2 at 0.0342 0.8054 0.0041
O ×2 at 0.3530 0.5543 0.3578
O ×2 at 0.1928 0.5520 0.2569
O ×2 at 0.9505 0.3472 0.3612
O ×2 at 0.7405 0.6281 0.1511
Volume 300.3 Å³ per formula unit, formation energy -24.18 eV per formula unit